# Sr2MO4 in I4/mmm (No. 139): M = Zr, Mo, Tc, Ru and Rh (computed, from a machine-learned potential, ±0.03 eV per atom)

compound  a (Å)  c (Å)   formation energy (eV per formula unit)
Sr2ZrO4   4.100  12.717  -24.23
Sr2MoO4   3.897  12.810  -19.27
Sr2TcO4   3.920  12.584  -18.10
Sr2RuO4   3.856  12.665  -16.39
Sr2RhO4   3.865  12.578  -15.39

# Mixtures of solids and their lowest-energy products at 0 K

SrO + Tc: no products of lower energy found
CoCl2 + 2 K = Co + 2 KCl   -134 ± 2 kcal/mol
XeF2 + Eu = Xe + EuF2   -252 ± 1.8 kcal/mol
CsBr + PmBr3: no products of lower energy found
PdI2 + Mn = Pd + MnI2   -44 ± 1.8 kcal/mol
Sm2Te3 + Sc2Te3: no products of lower energy found
3 Lu2S3 + 2 Ac = Ac2S3 + 6 LuS   -58 ± 30 kcal/mol
PbS2 + Pd = PbS + PdS   -22 ± 3 kcal/mol
CdF2 + Ru: no products of lower energy found
TiF4 + Pt: no products of lower energy found